## Relaxed crystal structures (calculated, ±3 kJ/mol per atom)

KVF4
Space group Pna2_1 (No. 33), 48 atoms in the conventional cell
Cell: a = 12.192 Å, b = 7.713 Å, c = 7.542 Å
K ×4 at 0.9877 0.6241 0.2507; neighbours 7 F at 2.61–2.82 Å
K ×4 at 0.9725 0.1254 0.2495; neighbours 9 F at 2.66–3.07 Å
V ×4 at 0.2520 0.6254 0.5007; neighbours 6 F at 1.88–2.00 Å
V ×4 at 0.2480 0.1255 0.4992; neighbours 6 F at 1.88–2.01 Å
F ×4 at 0.2535 0.3707 0.4499; neighbours 2 V at 1.93–2.00 Å, 1 K at 3.07 Å
F ×4 at 0.2464 0.8804 0.5498; neighbours 2 V at 1.93–2.00 Å, 1 K at 3.06 Å
F ×4 at 0.7117 0.4201 0.2452; neighbours 2 V at 1.93–2.00 Å, 1 K at 2.94 Å
F ×4 at 0.7827 0.3293 0.7550; neighbours 2 V at 1.93–2.01 Å, 1 K at 2.82 Å
F ×4 at 0.3986 0.1148 0.0508; neighbours 1 V at 1.88 Å, 3 K at 2.62–2.66 Å
F ×4 at 0.1008 0.6145 0.9521; neighbours 1 V at 1.88 Å, 3 K at 2.62–2.68 Å
F ×4 at 0.0967 0.1352 0.9523; neighbours 1 V at 1.88 Å, 3 K at 2.61–2.71 Å
F ×4 at 0.4036 0.6358 0.0451; neighbours 1 V at 1.88 Å, 3 K at 2.62–2.69 Å
Volume 88.7 Å³ per formula unit, formation energy -1855 kJ/mol

---

BaCu2Ge2O7
Space group Pnma (No. 62), 48 atoms in the conventional cell
Cell: a = 7.019 Å, b = 13.374 Å, c = 6.996 Å
Ba ×4 at 0.9803 0.7500 0.9459; neighbours 10 O at 2.68–3.44 Å
Cu ×8 at 0.2154 0.9950 0.7998; neighbours 4 O at 1.92–1.96 Å
Ge ×8 at 0.9927 0.8694 0.4711; neighbours 4 O at 1.73–1.78 Å
O ×4 at 0.1034 0.7500 0.4953; neighbours 2 Ge at 1.78 Å, 2 Ba at 2.68–3.27 Å
O ×8 at 0.8100 0.8644 0.6394; neighbours 1 Ge at 1.74 Å, 1 Cu at 1.92 Å, 2 Ba at 2.84–2.89 Å
O ×8 at 0.9329 0.8861 0.2333; neighbours 1 Ge at 1.73 Å, 1 Cu at 1.92 Å, 1 Ba at 2.73 Å
O ×8 at 0.1774 0.9516 0.5369; neighbours 1 Ge at 1.76 Å, 2 Cu at 1.95 Å, 1 Ba at 3.44 Å
Volume 164.2 Å³ per formula unit, formation energy -2205 kJ/mol